## Relaxed crystal structure (calculated, from a machine-learned potential, ±0.03 eV per atom)

### MgMn6O10F2
Space group P1 (No. 1), 19 atoms in the conventional cell
Cell: a = 4.994 Å, b = 5.490 Å, c = 7.418 Å, α = 81.91 °, β = 84.45 °, γ = 82.88 °
Mg ×1; neighbours 5 O at 1.95–2.17 Å, 1 F at 2.00 Å
Mn ×1; neighbours 5 O at 1.88–2.23 Å, 1 F at 2.35 Å
Mn ×1; neighbours 5 O at 1.87–2.27 Å, 1 F at 2.47 Å
Mn ×1; neighbours 5 O at 1.86–2.23 Å
Mn ×1; neighbours 5 O at 1.82–2.03 Å, 1 F at 1.98 Å, 1 Mn at 2.76 Å
Mn ×1; neighbours 4 O at 1.87–2.05 Å, 2 F at 2.02–2.31 Å
Mn ×1; neighbours 5 O at 1.83–1.95 Å, 1 F at 1.97 Å, 1 Mn at 2.76 Å
O ×1; neighbours 3 Mn at 1.87–2.23 Å, 1 Mg at 2.01 Å
O ×1; neighbours 3 Mn at 1.82–2.27 Å, 1 Mg at 2.17 Å
O ×1; neighbours 3 Mn at 1.88–1.91 Å
O ×1; neighbours 3 Mn at 1.84–1.90 Å
O ×1; neighbours 3 Mn at 1.93–2.05 Å, 1 Mg at 1.97 Å
O ×1; neighbours 3 Mn at 1.93–2.03 Å, 1 Mg at 1.95 Å
O ×1; neighbours 3 Mn at 1.86–1.88 Å
O ×1; neighbours 3 Mn at 1.87–1.91 Å
O ×1; neighbours 2 Mn at 1.85–1.92 Å, 1 Mg at 2.01 Å
O ×1; neighbours 3 Mn at 1.83–2.23 Å
F ×1; neighbours 3 Mn at 1.97–2.35 Å
F ×1; neighbours 3 Mn at 1.98–2.47 Å, 1 Mg at 2.00 Å
Volume 199.2 Å³ per formula unit, formation energy -40.33 eV per formula unit

* * *

BaTb2SmO6
Space group P1 (No. 1), 40 atoms in the conventional cell
Cell: a = 8.459 Å, b = 8.467 Å, c = 8.540 Å, α = 89.65 °, β = 89.73 °, γ = 89.70 °
Ba ×1 at 0.0031 0.5034 0.4944; neighbours 9 O at 2.56–3.64 Å
Ba ×1 at 0.5044 0.0026 0.9955; neighbours 9 O at 2.56–3.64 Å
Ba ×1 at 0.5225 0.5061 0.0109; neighbours 11 O at 2.62–3.59 Å
Ba ×1 at 0.5040 0.5251 0.5101; neighbours 11 O at 2.60–3.63 Å
Tb ×1 at 0.7652 0.7562 0.2449; neighbours 6 O at 2.11–2.25 Å
Tb ×1 at 0.7587 0.2482 0.2549; neighbours 6 O at 2.17–2.30 Å
Tb ×1 at 0.7551 0.7660 0.7434; neighbours 6 O at 2.18–2.36 Å
Tb ×1 at 0.7504 0.2386 0.7379; neighbours 6 O at 2.11–2.34 Å
Tb ×1 at 0.2389 0.7482 0.2339; neighbours 6 O at 2.19–2.42 Å
Tb ×1 at 0.2426 0.2542 0.2452; neighbours 6 O at 2.18–2.33 Å
Tb ×1 at 0.2456 0.7602 0.7536; neighbours 6 O at 2.12–2.23 Å
Tb ×1 at 0.2562 0.2435 0.7442; neighbours 6 O at 2.22–2.33 Å
Sm ×1 at 0.9999 0.0481 0.9827; neighbours 8 O at 2.42–3.29 Å
Sm ×1 at 0.9940 0.4954 0.9342; neighbours 7 O at 2.33–3.27 Å
Sm ×1 at 0.0476 0.9991 0.4782; neighbours 8 O at 2.37–3.25 Å
Sm ×1 at 0.4960 0.9948 0.4352; neighbours 6 O at 2.33–2.46 Å
O ×1 at 0.8047 0.9972 0.1840; neighbours 2 Tb at 2.13–2.24 Å, 2 Sm at 2.42–3.25 Å, 1 Ba at 3.01 Å
O ×1 at 0.7248 0.5067 0.2931; neighbours 2 Tb at 2.18–2.23 Å, 3 Ba at 2.63–2.96 Å
O ×1 at 0.7600 0.0066 0.8333; neighbours 2 Tb at 2.12–2.18 Å, 1 Sm at 2.43 Å, 1 Ba at 2.56 Å
O ×1 at 0.7993 0.4939 0.7266; neighbours 2 Tb at 2.20–2.34 Å, 1 Sm at 2.43 Å, 3 Ba at 2.62–3.37 Å
O ×1 at 0.1831 0.0014 0.1997; neighbours 2 Tb at 2.21–2.24 Å, 2 Sm at 2.45–2.63 Å, 1 Ba at 3.22 Å
O ×1 at 0.2817 0.5009 0.3027; neighbours 2 Tb at 2.18–2.20 Å, 3 Ba at 2.60–3.21 Å
O ×1 at 0.2405 0.9960 0.8372; neighbours 2 Tb at 2.12–2.24 Å, 1 Sm at 2.42 Å, 1 Ba at 2.62 Å
O ×1 at 0.2009 0.5036 0.7240; neighbours 2 Tb at 2.22–2.26 Å, 1 Sm at 2.50 Å, 2 Ba at 2.58–3.15 Å
O ×1 at 0.9972 0.7586 0.3329; neighbours 2 Tb at 2.11–2.21 Å, 1 Sm at 2.43 Å, 1 Ba at 2.56 Å
O ×1 at 0.9997 0.2391 0.3417; neighbours 2 Tb at 2.17–2.21 Å, 1 Sm at 2.37 Å, 1 Ba at 2.60 Å
O ×1 at 0.0064 0.8049 0.6842; neighbours 2 Tb at 2.14–2.21 Å, 2 Sm at 2.43–3.29 Å, 1 Ba at 3.03 Å
O ×1 at 0.9983 0.1910 0.7010; neighbours 2 Tb at 2.16–2.26 Å, 3 Sm at 2.54–3.27 Å, 1 Ba at 3.17 Å
O ×1 at 0.5033 0.7988 0.2243; neighbours 2 Tb at 2.25–2.28 Å, 1 Sm at 2.46 Å, 3 Ba at 2.60–3.36 Å
O ×1 at 0.4984 0.1929 0.2292; neighbours 2 Tb at 2.23–2.27 Å, 1 Sm at 2.42 Å, 2 Ba at 2.57–3.24 Å
O ×1 at 0.4940 0.7255 0.7917; neighbours 2 Tb at 2.15–2.27 Å, 3 Ba at 2.64–2.95 Å
O ×1 at 0.5079 0.2792 0.8039; neighbours 2 Tb at 2.15–2.22 Å, 3 Ba at 2.62–3.25 Å
O ×1 at 0.8026 0.6848 0.0036; neighbours 2 Tb at 2.17–2.36 Å, 1 Sm at 2.35 Å, 1 Ba at 2.82 Å
O ×1 at 0.8243 0.2879 0.9965; neighbours 2 Tb at 2.30–2.34 Å, 2 Sm at 2.33–2.51 Å, 2 Ba at 3.15–3.64 Å
O ×1 at 0.6877 0.8054 0.4928; neighbours 2 Tb at 2.24 Å, 1 Sm at 2.33 Å, 1 Ba at 2.85 Å
O ×1 at 0.6843 0.1838 0.5065; neighbours 2 Tb at 2.11–2.30 Å, 1 Sm at 2.35 Å, 1 Ba at 3.26 Å
O ×1 at 0.1810 0.6866 0.9925; neighbours 2 Tb at 2.19 Å, 1 Sm at 2.33 Å, 1 Ba at 3.26 Å
O ×1 at 0.1621 0.2851 0.9977; neighbours 2 Tb at 2.24–2.33 Å, 2 Sm at 2.34–2.44 Å, 1 Ba at 3.59 Å
O ×1 at 0.2899 0.8218 0.5029; neighbours 2 Tb at 2.23–2.42 Å, 2 Sm at 2.35–2.54 Å, 2 Ba at 3.09–3.64 Å
O ×1 at 0.2838 0.1588 0.4990; neighbours 2 Tb at 2.23–2.33 Å, 2 Sm at 2.33–2.43 Å, 1 Ba at 3.63 Å
Volume 152.9 Å³ per formula unit, formation energy -34.98 eV per formula unit